# Crystal structures (computed, ±0.05 eV/atom)

Li3CoCr3O8
Space group R-3m (No. 166), 45 atoms in the conventional cell
Cell: a = 5.709 Å, c = 14.269 Å
Li ×9 at 0.0000 0.5000 0.5000; neighbours 6 O at 2.10–2.11 Å
Cr ×9 at 0.8333 0.6667 0.6667; neighbours 6 O at 1.96 Å
Co ×3 at 0.6667 0.3333 0.3333; neighbours 6 O at 1.90 Å
O ×6 at 0.3333 0.6667 0.4090; neighbours 3 Cr at 1.97 Å, 3 Li at 2.10 Å
O ×18 at 0.8288 0.1712 0.4053; neighbours 1 Co at 1.90 Å, 2 Cr at 1.96 Å, 2 Li at 2.11 Å
Volume 134.3 Å³ per formula unit, formation energy -2.136 eV/atom
Same arrangement of atoms: Mg3Ni3MnO8, Li3NiFe3O8, Li3Fe3NbO8, Li3TiV3O8

CaHgH16Br4O8
Space group P1 (No. 1), 120 atoms in the conventional cell
Cell: a = 10.713 Å, b = 10.725 Å, c = 14.186 Å, α = 90.01 °, β = 90.02 °, γ = 111.85 °
Ca: neighbours 8 O at 2.42–2.51 Å
Hg: neighbours 4 Br at 2.59–2.63 Å
H: neighbours 1 O at 0.96 Å
Br: neighbours 1 Hg at 2.59–2.63 Å
O: neighbours 2 H at 0.96 Å, 1 Ca at 2.42–2.51 Å
Volume 378.2 Å³ per formula unit, formation energy -1.196 eV/atom

---

# Crystal structures (±0.05 eV per atom)

LiGaH4
Space group P2_1/c (No. 14), 24 atoms in the conventional cell
Cell: a = 4.792 Å, b = 7.771 Å, c = 7.837 Å, β = 113.24 °
Li ×4 at 0.4191 0.4614 0.1750
Ga ×4 at 0.1517 0.7977 0.9294
H ×4 at 0.8204 0.1013 0.2382
H ×4 at 0.6388 0.3723 0.0256
H ×4 at 0.2562 0.9134 0.1089
H ×4 at 0.8094 0.7407 0.8733
Volume 67.0 Å³ per formula unit, formation energy -0.76 eV per formula unit

Lu3Os
Space group Pnma (No. 62), 16 atoms in the conventional cell
Cell: a = 7.325 Å, b = 8.769 Å, c = 6.082 Å
Lu ×8 at 0.6746 0.5608 0.3390
Lu ×4 at 0.5362 0.7500 0.8789
Os ×4 at 0.8808 0.7500 0.0406
Volume 97.7 Å³ per formula unit, formation energy -0.97 eV per formula unit

Li2SnV3O8
Space group Pc (No. 7), 28 atoms in the conventional cell
Cell: a = 5.878 Å, b = 5.888 Å, c = 10.284 Å, β = 124.78 °
Li ×2 at 0.6320 0.7527 0.8849
Li ×2 at 0.4970 0.7487 0.4938
V ×2 at 0.9917 0.2501 0.0046
V ×2 at 0.9833 0.5273 0.7400
V ×2 at 0.9965 0.9913 0.7421
Sn ×2 at 0.3598 0.7467 0.1185
O ×2 at 0.2300 0.7427 0.7433
O ×2 at 0.7686 0.7450 0.2545
O ×2 at 0.7892 0.5085 0.5213
O ×2 at 0.7789 0.0190 0.0184
O ×2 at 0.7841 0.7365 0.7546
O ×2 at 0.2297 0.7454 0.2561
O ×2 at 0.2307 0.5202 0.4829
O ×2 at 0.2283 0.0168 0.9850
Volume 146.2 Å³ per formula unit, formation energy -32.93 eV per formula unit

RbTaPS6
Space group P2_1/c (No. 14), 144 atoms in the conventional cell
Cell: a = 13.731 Å, b = 17.611 Å, c = 17.649 Å, β = 120.95 °
Rb ×4 at 0.0400 0.6272 0.9848
Rb ×4 at 0.8015 0.0669 0.9555
Rb ×4 at 0.3627 0.5125 0.8723
Rb ×4 at 0.6693 0.6744 0.5228
Ta ×4 at 0.0070 0.6137 0.2550
Ta ×4 at 0.5248 0.7142 0.2302
Ta ×4 at 0.3358 0.1205 0.6671
Ta ×4 at 0.8307 0.2780 0.1972
P ×4 at 0.0278 0.4408 0.3348
P ×4 at 0.3584 0.7882 0.5138
P ×4 at 0.2029 0.3909 0.9520
P ×4 at 0.4813 0.0446 0.1958
S ×4 at 0.0457 0.7991 0.8606
S ×4 at 0.0279 0.7156 0.1625
S ×4 at 0.2204 0.0381 0.6719
S ×4 at 0.5270 0.4468 0.2436
S ×4 at 0.3421 0.7901 0.9232
S ×4 at 0.7966 0.6549 0.1540
S ×4 at 0.6514 0.5564 0.9579
S ×4 at 0.9972 0.8631 0.2612
S ×4 at 0.7172 0.7332 0.7702
S ×4 at 0.3280 0.7419 0.6059
S ×4 at 0.5157 0.6658 0.0827
S ×4 at 0.8992 0.5203 0.2904
S ×4 at 0.4864 0.2825 0.1674
S ×4 at 0.3453 0.1089 0.1819
S ×4 at 0.0643 0.4598 0.8963
S ×4 at 0.2343 0.6363 0.9351
S ×4 at 0.8038 0.6927 0.9692
S ×4 at 0.9281 0.8959 0.0495
S ×4 at 0.8515 0.0119 0.1648
S ×4 at 0.3910 0.8860 0.7140
S ×4 at 0.2368 0.8418 0.2340
S ×4 at 0.4754 0.0217 0.0848
S ×4 at 0.8306 0.1503 0.2643
S ×4 at 0.4151 0.1677 0.8205
Volume 228.8 Å³ per formula unit, formation energy -7.90 eV per formula unit